# Crystal structures (calculated, ±0.03 eV/atom)

### Er2WO6
Space group Pbca (No. 61), 72 atoms in the conventional cell
Cell: a = 5.499 Å, b = 15.716 Å, c = 10.467 Å
Er ×8 at 0.4523 0.2315 0.1454
Er ×8 at 0.0988 0.9380 0.8584
W ×8 at 0.1101 0.8796 0.3808
O ×8 at 0.6798 0.1457 0.2714
O ×8 at 0.0910 0.3940 0.9867
O ×8 at 0.1771 0.7658 0.4403
O ×8 at 0.3869 0.9252 0.4554
O ×8 at 0.4224 0.0222 0.7869
O ×8 at 0.3367 0.6718 0.7298
Volume 113.1 Å³ per formula unit, formation energy -3.310 eV/atom

---

### MoSO6
Space group Pna2_1 (No. 33), 192 atoms in the conventional cell
Cell: a = 24.600 Å, b = 8.570 Å, c = 12.198 Å
Mo ×4 at 0.3394 0.4980 0.7447
Mo ×4 at 0.4907 0.0169 0.2383
Mo ×4 at 0.1727 0.4826 0.4910
Mo ×4 at 0.3200 0.0018 0.4894
Mo ×4 at 0.0045 0.0075 0.4790
Mo ×4 at 0.8464 0.0211 0.2494
S ×4 at 0.9783 0.8784 0.2266
S ×4 at 0.3669 0.0951 0.7373
S ×4 at 0.7064 0.1392 0.7367
S ×4 at 0.4632 0.8838 0.4887
S ×4 at 0.6897 0.3999 0.9973
S ×4 at 0.1306 0.8652 0.5047
O ×4 at 0.4996 0.7976 0.7762
O ×4 at 0.7359 0.6526 0.2595
O ×4 at 0.4904 0.4246 0.8249
O ×4 at 0.9231 0.4950 0.2280
O ×4 at 0.7167 0.5936 0.7484
O ×4 at 0.5055 0.0378 0.0765
O ×4 at 0.7524 0.5044 0.4999
O ×4 at 0.5045 0.0880 0.8875
O ×4 at 0.8237 0.5880 0.3359
O ×4 at 0.8003 0.6916 0.9612
O ×4 at 0.9209 0.8658 0.2527
O ×4 at 0.9604 0.7831 0.5087
O ×4 at 0.1970 0.4830 0.6518
O ×4 at 0.4878 0.4957 0.1449
O ×4 at 0.5729 0.6694 0.4948
O ×4 at 0.9453 0.1037 0.4736
O ×4 at 0.8480 0.0753 0.9000
O ×4 at 0.9997 0.2669 0.6848
O ×4 at 0.6068 0.0588 0.5075
O ×4 at 0.6999 0.3465 0.2692
O ×4 at 0.8466 0.9385 0.4039
O ×4 at 0.8853 0.1791 0.2686
O ×4 at 0.4189 0.0183 0.7487
O ×4 at 0.5507 0.3512 0.4606
O ×4 at 0.6734 0.2492 0.0400
O ×4 at 0.6278 0.7405 0.2105
O ×4 at 0.8199 0.0213 0.5824
O ×4 at 0.8164 0.7857 0.2002
O ×4 at 0.1613 0.7297 0.5394
O ×4 at 0.6651 0.9216 0.3394
O ×4 at 0.2457 0.0965 0.9618
O ×4 at 0.3321 0.1889 0.4583
O ×4 at 0.3605 0.4931 0.0851
O ×4 at 0.4005 0.5787 0.7251
O ×4 at 0.4101 0.9545 0.4791
O ×4 at 0.1657 0.5143 0.1523
Volume 107.2 Å³ per formula unit, formation energy -1.679 eV/atom

---

# Crystal structures (±0.05 eV/atom)

Sr4N3
Space group C2/m (No. 12), 14 atoms in the conventional cell
Cell: a = 13.363 Å, b = 3.909 Å, c = 6.579 Å, β = 116.75 °
Sr ×4 at 0.1327 0.5000 0.9478; neighbours 4 N at 2.54–2.67 Å
Sr ×4 at 0.1405 0.0000 0.4995; neighbours 5 N at 2.58–2.76 Å
N ×4 at 0.2763 0.5000 0.7864; neighbours 6 Sr at 2.54–2.76 Å
N ×2 at 0.5000 0.0000 0.5000; neighbours 6 Sr at 2.67–2.71 Å
Volume 153.4 Å³ per formula unit, formation energy -0.436 eV/atom

Mg2SiSe4
Space group Pnma (No. 62), 28 atoms in the conventional cell
Cell: a = 13.276 Å, b = 7.752 Å, c = 6.211 Å
Mg ×4 at 0.5000 0.5000 0.0000; neighbours 6 Se at 2.67–2.72 Å
Mg ×4 at 0.2687 0.7500 0.4933; neighbours 6 Se at 2.67–2.73 Å
Si ×4 at 0.0890 0.7500 0.9055; neighbours 4 Se at 2.24–2.28 Å
Se ×4 at 0.0925 0.7500 0.2663; neighbours 1 Si at 2.24 Å, 3 Mg at 2.72–2.73 Å
Se ×4 at 0.9318 0.7500 0.7568; neighbours 1 Si at 2.28 Å, 3 Mg at 2.67 Å
Se ×8 at 0.1677 0.5204 0.7486; neighbours 1 Si at 2.28 Å, 3 Mg at 2.71–2.73 Å
Volume 159.8 Å³ per formula unit, formation energy -1.126 eV/atom

KTmC2O6
Space group C2/c (No. 15), 40 atoms in the conventional cell
Cell: a = 8.331 Å, b = 9.432 Å, c = 6.825 Å, β = 110.47 °
K ×4 at 0.0000 0.6228 0.7500; neighbours 10 O at 2.75–3.20 Å
Tm ×4 at 0.0000 0.0950 0.7500; neighbours 8 O at 2.24–2.44 Å
C ×8 at 0.7314 0.3768 0.7553; neighbours 3 O at 1.26–1.30 Å
O ×8 at 0.8289 0.2711 0.7776; neighbours 1 C at 1.26 Å, 1 Tm at 2.24 Å, 2 K at 3.02–3.20 Å
O ×8 at 0.7674 0.4816 0.8822; neighbours 1 C at 1.28 Å, 1 Tm at 2.35 Å, 2 K at 2.75 Å
O ×8 at 0.0831 0.8826 0.6046; neighbours 1 C at 1.30 Å, 2 Tm at 2.28–2.44 Å, 1 K at 2.82 Å
Volume 125.6 Å³ per formula unit, formation energy -2.399 eV/atom

Li2CuTiO4
Space group Imma (No. 74), 32 atoms in the conventional cell
Cell: a = 5.669 Å, b = 5.737 Å, c = 8.959 Å
Li ×4 at 0.2500 0.7500 0.7500; neighbours 6 O at 2.10–2.12 Å
Li ×4 at 0.0000 0.5000 0.5000; neighbours 4 O at 2.08 Å
Ti ×4 at 0.5000 0.0000 0.5000; neighbours 6 O at 1.96–1.98 Å, 2 Ti at 2.87 Å
Cu ×4 at 0.2500 0.2500 0.7500; neighbours 6 O at 1.97–2.36 Å
O ×8 at 0.0000 0.0158 0.7793; neighbours 2 Cu at 1.97 Å, 1 Ti at 1.98 Å, 2 Li at 2.10 Å
O ×8 at 0.2652 0.7500 0.5136; neighbours 2 Ti at 1.96 Å, 3 Li at 2.08–2.12 Å, 1 Cu at 2.36 Å
Volume 72.8 Å³ per formula unit, formation energy -2.309 eV/atom

KHoMo2O8
Space group C2/c (No. 15), 48 atoms in the conventional cell
Cell: a = 10.545 Å, b = 10.190 Å, c = 7.662 Å, β = 131.09 °
K ×4 at 0.0000 0.1952 0.2500; neighbours 12 O at 2.72–3.21 Å
Ho ×4 at 0.0000 0.7694 0.2500; neighbours 8 O at 2.24–2.58 Å
Mo ×8 at 0.8042 0.4972 0.2581; neighbours 6 O at 1.74–2.46 Å
O ×8 at 0.8094 0.4163 0.0624; neighbours 2 Mo at 1.74–2.46 Å, 2 K at 2.72 Å
O ×8 at 0.2691 0.6585 0.3757; neighbours 1 Mo at 1.82 Å, 2 Ho at 2.35–2.58 Å, 1 K at 3.17 Å
O ×8 at 0.0258 0.6083 0.4709; neighbours 2 Mo at 1.95–2.10 Å, 1 Ho at 2.24 Å, 1 K at 3.07 Å
O ×8 at 0.6245 0.4251 0.1916; neighbours 1 Mo at 1.77 Å, 1 Ho at 2.28 Å, 2 K at 2.97–3.21 Å
Volume 155.1 Å³ per formula unit, formation energy -2.570 eV/atom

Sr2CoPrO6
Space group Fm-3m (No. 225), 40 atoms in the conventional cell
Cell: a = 8.002 Å
Sr ×8 at 0.2500 0.2500 0.2500; neighbours 12 O at 2.83 Å
Pr ×4 at 0.0000 0.5000 0.0000; neighbours 6 O at 2.12 Å
Co ×4 at 0.0000 0.0000 0.0000; neighbours 6 O at 1.88 Å
O ×24 at 0.7345 0.5000 0.0000; neighbours 1 Co at 1.88 Å, 1 Pr at 2.12 Å, 4 Sr at 2.83 Å
Volume 128.1 Å³ per formula unit, formation energy -2.577 eV/atom